## Crystal structures (calculated, ±1.2 kcal/mol per atom)

### Na2SmCl5
Space group Pnma (No. 62), 32 atoms in the conventional cell
Cell: a = 11.896 Å, b = 8.257 Å, c = 7.631 Å
Na ×8 at 0.3244 0.4969 0.4777; neighbours 8 Cl at 2.93–3.30 Å
Sm ×4 at 0.0068 0.2500 0.4138; neighbours 8 Cl at 2.71–3.74 Å
Cl ×4 at 0.1812 0.2500 0.6436; neighbours 1 Sm at 2.72 Å, 4 Na at 2.94–3.30 Å
Cl ×8 at 0.0909 0.5467 0.3368; neighbours 2 Sm at 2.71–2.79 Å, 2 Na at 2.94–3.01 Å
Cl ×4 at 0.0056 0.2500 0.0527; neighbours 1 Sm at 2.76 Å, 4 Na at 2.96 Å
Cl ×4 at 0.2848 0.2500 0.1849; neighbours 2 Sm at 2.75–3.74 Å, 4 Na at 2.93–3.06 Å
Volume 187.4 Å³ per formula unit, formation energy -438 kcal/mol

---

### Pm2AgSn
Space group Fm-3m (No. 225), 16 atoms in the conventional cell
Cell: a = 7.469 Å
Pm ×8 at 0.2500 0.2500 0.7500; neighbours 4 Sn at 3.23 Å, 4 Ag at 3.23 Å, 6 Pm at 3.73 Å
Ag ×4 at 0.5000 0.0000 0.5000; neighbours 8 Pm at 3.23 Å
Sn ×4 at 0.5000 0.5000 0.5000; neighbours 8 Pm at 3.23 Å
Volume 104.2 Å³ per formula unit, formation energy -56 kcal/mol
Same arrangement of atoms: LiLu2Al, Y2CuAu, Ce2AgSn, Pm2AuSi

---

### BaTlIn3
Space group I-4m2 (No. 119), 10 atoms in the conventional cell
Cell: a = 4.980 Å, c = 11.781 Å
Ba ×2 at 0.5000 0.5000 0.0000; neighbours 12 In at 3.78–3.86 Å, 4 Tl at 3.86 Å, 4 Ba at 4.98 Å
Tl ×2 at 0.0000 0.5000 0.2500; neighbours 8 In at 2.94–3.52 Å, 4 Ba at 3.86 Å
In ×4 at 0.0000 0.0000 0.1177; neighbours 3 In at 2.77–2.94 Å, 2 Tl at 2.94 Å, 4 Ba at 3.78 Å
In ×2 at 0.5000 0.0000 0.2500; neighbours 4 In at 2.94 Å, 4 Tl at 3.52 Å, 4 Ba at 3.86 Å
Volume 146.1 Å³ per formula unit, formation energy -51 kcal/mol